Crystal structures (calculated, ±3 kJ/mol per atom)

### Na3SO4F
Space group P2_1/m (No. 11), 108 atoms in the conventional cell
Cell: a = 11.335 Å, b = 6.898 Å, c = 17.934 Å, β = 107.81 °
Na ×4 at 0.4498 0.4775 0.7273
Na ×2 at 0.2993 0.7500 0.8492
Na ×4 at 0.2908 0.0245 0.5302
Na ×2 at 0.1266 0.2500 0.3841
Na ×4 at 0.2688 0.0007 0.2563
Na ×2 at 0.4386 0.7500 0.3936
Na ×2 at 0.8153 0.7500 0.3514
Na ×4 at 0.8102 0.0179 0.0348
Na ×4 at 0.9728 0.4706 0.2208
Na ×2 at 0.5000 0.5000 0.0000
Na ×2 at 0.0000 0.0000 0.5000
Na ×2 at 0.9034 0.7500 0.8946
Na ×2 at 0.6006 0.2500 0.8858
S ×2 at 0.8081 0.2500 0.3381
S ×2 at 0.4572 0.2500 0.4151
S ×2 at 0.2965 0.2500 0.8468
S ×2 at 0.3906 0.2500 0.1259
S ×2 at 0.9151 0.2500 0.9020
S ×2 at 0.8810 0.2500 0.6306
O ×2 at 0.2773 0.2500 0.0579
O ×2 at 0.3165 0.7500 0.7205
O ×2 at 0.0010 0.2500 0.6936
O ×4 at 0.1778 0.9240 0.6124
O ×2 at 0.0380 0.2500 0.9619
O ×4 at 0.9018 0.4250 0.8529
O ×2 at 0.5794 0.2500 0.4765
O ×4 at 0.7777 0.5749 0.1529
O ×2 at 0.0964 0.7500 0.7021
O ×4 at 0.8726 0.0759 0.5817
O ×4 at 0.5529 0.5754 0.6337
O ×2 at 0.6420 0.7500 0.5475
O ×2 at 0.3562 0.2500 0.1990
O ×2 at 0.8176 0.2500 0.9406
O ×2 at 0.7793 0.2500 0.6658
O ×2 at 0.5954 0.7500 0.0827
O ×4 at 0.5345 0.5759 0.8757
O ×2 at 0.6636 0.7500 0.2242
F ×2 at 0.6265 0.7500 0.3748
F ×2 at 0.8610 0.7500 0.7367
F ×2 at 0.8754 0.7500 0.4890
F ×2 at 0.6052 0.2500 0.7587
F ×2 at 0.9089 0.2500 0.1215
F ×2 at 0.3559 0.7500 0.9788
Volume 111.2 Å³ per formula unit, formation energy -1988 kJ/mol

### NaLi2MnCPO7
Space group P1 (No. 1), 52 atoms in the conventional cell
Cell: a = 6.611 Å, b = 8.595 Å, c = 9.975 Å, α = 91.45 °, β = 90.95 °, γ = 96.55 °
Na ×1 at 0.2349 0.0893 0.1240
Na ×1 at 0.9653 0.2372 0.3868
Na ×1 at 0.9674 0.2345 0.8570
Na ×1 at 0.5304 0.7561 0.6202
Li ×1 at 0.3583 0.0801 0.6422
Li ×1 at 0.4114 0.3023 0.3957
Li ×1 at 0.4260 0.3026 0.8972
Li ×1 at 0.5726 0.7016 0.1128
Li ×1 at 0.0098 0.7410 0.1224
Li ×1 at 0.9919 0.7430 0.6187
Li ×1 at 0.7075 0.9098 0.3489
Li ×1 at 0.7547 0.8934 0.8791
Mn ×1 at 0.7403 0.3491 0.1112
Mn ×1 at 0.7115 0.3625 0.6133
Mn ×1 at 0.2477 0.6568 0.3885
Mn ×1 at 0.2649 0.6583 0.8933
P ×1 at 0.2440 0.4254 0.1470
P ×1 at 0.2258 0.4175 0.6495
P ×1 at 0.7468 0.5863 0.3568
P ×1 at 0.7554 0.5844 0.8598
C ×1 at 0.7533 0.0280 0.1210
C ×1 at 0.7707 0.0270 0.6256
C ×1 at 0.2575 0.9659 0.3717
C ×1 at 0.2812 0.9606 0.8611
O ×1 at 0.2483 0.1108 0.3507
O ×1 at 0.2702 0.1065 0.8423
O ×1 at 0.7654 0.0689 0.9991
O ×1 at 0.7907 0.0338 0.4997
O ×1 at 0.7252 0.1292 0.2144
O ×1 at 0.6777 0.1302 0.6900
O ×1 at 0.0507 0.3337 0.0872
O ×1 at 0.4199 0.3354 0.0997
O ×1 at 0.0183 0.3285 0.6135
O ×1 at 0.3890 0.3193 0.5939
O ×1 at 0.2335 0.4286 0.3016
O ×1 at 0.6916 0.4172 0.4043
O ×1 at 0.2516 0.4325 0.8038
O ×1 at 0.7115 0.4126 0.9012
O ×1 at 0.2774 0.5967 0.1035
O ×1 at 0.7821 0.5760 0.2036
O ×1 at 0.2501 0.5828 0.5940
O ×1 at 0.7624 0.5850 0.7055
O ×1 at 0.5750 0.6903 0.3817
O ×1 at 0.9357 0.6654 0.4305
O ×1 at 0.5901 0.6849 0.9085
O ×1 at 0.9527 0.6672 0.9220
O ×1 at 0.2181 0.8641 0.2740
O ×1 at 0.2996 0.8674 0.7596
O ×1 at 0.3084 0.9177 0.4869
O ×1 at 0.2736 0.9026 0.9779
O ×1 at 0.7695 0.8859 0.1544
O ×1 at 0.8325 0.9145 0.6926
Volume 140.7 Å³ per formula unit, formation energy -2902 kJ/mol

### Tl3Sr8Cu4CrO20
Space group Cmm2 (No. 35), 72 atoms in the conventional cell
Cell: a = 15.115 Å, b = 17.569 Å, c = 3.771 Å
Sr ×8 at 0.1216 0.1531 0.5043
Sr ×8 at 0.8664 0.3529 0.5022
Tl ×4 at 0.2209 0.0000 0.9963
Tl ×2 at 0.0000 0.0000 0.0676
Cr ×2 at 0.5000 0.0000 0.1752
Cu ×4 at 0.0000 0.7431 0.0028
Cu ×4 at 0.7500 0.2500 0.0018
O ×4 at 0.0000 0.8850 0.0122
O ×4 at 0.4084 0.0000 0.4174
O ×4 at 0.0000 0.4180 0.9562
O ×8 at 0.7514 0.1129 0.9931
O ×8 at 0.1242 0.2569 0.0027
O ×4 at 0.8739 0.0000 0.4832
O ×4 at 0.2500 0.7500 0.5015
O ×4 at 0.0000 0.7366 0.5027
Volume 500.6 Å³ per formula unit, formation energy -7042 kJ/mol